Crystal structures (calculated, machine-learned potential, ±0.05 eV/atom)

MnNb3S6
Space group P6_322 (No. 182), 20 atoms in the conventional cell
Cell: a = 5.764 Å, c = 12.624 Å
Mn ×2 at 0.3333 0.6667 0.2500; neighbours 6 S at 2.51 Å
Nb ×4 at 0.6667 0.3333 0.0008; neighbours 6 S at 2.46–2.50 Å
Nb ×2 at 0.0000 0.0000 0.0000; neighbours 6 S at 2.47 Å
S ×12 at 0.3289 0.9959 0.6238; neighbours 3 Nb at 2.46–2.50 Å, 1 Mn at 2.51 Å
Volume 181.6 Å³ per formula unit, formation energy -1.301 eV/atom

MnNb2S4
Space group Pnma (No. 62), 28 atoms in the conventional cell
Cell: a = 10.728 Å, b = 3.343 Å, c = 13.140 Å
Mn ×4 at 0.2695 0.7500 0.3396; neighbours 7 S at 2.56–2.82 Å
Nb ×4 at 0.0397 0.7500 0.5837; neighbours 6 S at 2.50–2.56 Å, 2 Nb at 2.89 Å
Nb ×4 at 0.1191 0.7500 0.1023; neighbours 7 S at 2.54–2.63 Å
S ×4 at 0.3251 0.7500 0.9945; neighbours 4 Nb at 2.50–2.63 Å, 2 Mn at 2.82 Å
S ×4 at 0.2392 0.7500 0.6900; neighbours 3 Nb at 2.54–2.56 Å, 2 Mn at 2.58 Å
S ×4 at 0.0583 0.7500 0.9136; neighbours 3 Nb at 2.54–2.56 Å, 2 Mn at 2.67 Å
S ×4 at 0.0385 0.7500 0.2906; neighbours 3 Nb at 2.50–2.62 Å, 1 Mn at 2.56 Å
Volume 117.8 Å³ per formula unit, formation energy -1.029 eV/atom

MnNb3Se6
Space group P6_322 (No. 182), 20 atoms in the conventional cell
Cell: a = 6.004 Å, c = 13.151 Å
Mn ×2 at 0.6667 0.3333 0.7500; neighbours 6 Se at 2.62 Å
Nb ×4 at 0.6667 0.3333 0.5010; neighbours 6 Se at 2.59–2.63 Å
Nb ×2 at 0.0000 0.0000 0.0000; neighbours 6 Se at 2.58 Å
Se ×12 at 0.3256 0.9914 0.8738; neighbours 3 Nb at 2.58–2.63 Å, 1 Mn at 2.62 Å
Volume 205.2 Å³ per formula unit, formation energy -1.054 eV/atom

NbMnSi
Space group P-62m (No. 189), 9 atoms in the conventional cell
Cell: a = 6.437 Å, c = 3.498 Å
Mn ×3 at 0.2469 0.0000 0.0000; neighbours 4 Si at 2.36–2.47 Å, 4 Mn at 2.75–3.50 Å, 6 Nb at 2.81–2.90 Å
Nb ×3 at 0.0000 0.5884 0.5000; neighbours 5 Si at 2.61–2.65 Å, 6 Mn at 2.81–2.90 Å, 6 Nb at 3.37–3.50 Å
Si ×1 at 0.0000 0.0000 0.5000; neighbours 6 Mn at 2.36 Å, 3 Nb at 2.65 Å
Si ×2 at 0.6667 0.3333 0.0000; neighbours 3 Mn at 2.47 Å, 6 Nb at 2.61 Å
Volume 41.8 Å³ per formula unit, formation energy -0.601 eV/atom

Nb3Mn8Si
Space group P3m1 (No. 156), 12 atoms in the conventional cell
Cell: a = 4.787 Å, c = 7.833 Å
Mn ×1 at 0.0000 0.0000 0.5021; neighbours 6 Mn at 2.39–2.42 Å, 3 Si at 2.80 Å, 3 Nb at 2.80 Å
Mn ×1 at 0.0000 0.0000 0.0077; neighbours 6 Mn at 2.40–2.48 Å, 6 Nb at 2.80–2.84 Å
Mn ×3 at 0.1711 0.3421 0.7473; neighbours 6 Mn at 2.33–2.48 Å, 4 Nb at 2.74–2.83 Å, 2 Si at 2.81 Å
Mn ×3 at 0.8264 0.6529 0.2531; neighbours 6 Mn at 2.29–2.49 Å, 1 Si at 2.75 Å, 5 Nb at 2.81–2.91 Å
Nb ×1 at 0.3333 0.6667 0.4419; neighbours 12 Mn at 2.74–2.81 Å, 3 Si at 2.92 Å, 1 Nb at 2.96 Å
Nb ×1 at 0.3333 0.6667 0.0647; neighbours 12 Mn at 2.80–2.83 Å, 4 Nb at 2.96–2.98 Å
Nb ×1 at 0.6667 0.3333 0.9221; neighbours 12 Mn at 2.76–2.91 Å, 1 Si at 2.83 Å, 3 Nb at 2.98 Å
Si ×1 at 0.6667 0.3333 0.5603; neighbours 12 Mn at 2.75–2.81 Å, 4 Nb at 2.83–2.92 Å
Volume 155.5 Å³ per formula unit, formation energy -0.130 eV/atom

Nb2Mn4Si5
Space group Ibam (No. 72), 44 atoms in the conventional cell
Cell: a = 7.340 Å, b = 16.596 Å, c = 5.216 Å
Mn ×8 at 0.6175 0.3541 0.5000; neighbours 7 Si at 2.52–2.88 Å, 6 Mn at 3.01–3.62 Å, 4 Nb at 3.17–3.19 Å
Mn ×8 at 0.2489 0.0647 0.0000; neighbours 7 Si at 2.36–2.85 Å, 6 Mn at 3.01–3.62 Å, 2 Nb at 3.03 Å
Nb ×8 at 0.0000 0.3133 0.7500; neighbours 6 Si at 2.58–2.61 Å, 2 Nb at 2.61 Å, 6 Mn at 3.03–3.19 Å
Si ×8 at 0.9057 0.4407 0.5000; neighbours 5 Mn at 2.36–2.85 Å, 1 Si at 2.41 Å, 2 Nb at 2.58 Å
Si ×8 at 0.6957 0.2920 0.0000; neighbours 5 Mn at 2.41–2.86 Å, 4 Nb at 2.61 Å
Si ×4 at 0.5000 0.5000 0.2500; neighbours 8 Mn at 2.49–2.88 Å, 2 Si at 2.61 Å
Volume 158.8 Å³ per formula unit, formation energy -0.257 eV/atom

TaNbMn2
Space group P1 (No. 1), 4 atoms in the conventional cell
Cell: a = 2.791 Å, b = 4.504 Å, c = 4.843 Å, α = 98.05 °, β = 100.40 °, γ = 93.78 °
Ta ×1 at 0.3595 0.6010 0.7106; neighbours 8 Mn at 2.58–3.11 Å, 2 Ta at 2.79 Å, 5 Nb at 2.86–3.52 Å
Mn ×1 at 0.8334 0.6678 0.2271; neighbours 5 Mn at 2.32–3.22 Å, 4 Ta at 2.58–3.11 Å, 4 Nb at 2.61–3.13 Å
Mn ×1 at 0.6725 0.0831 0.5247; neighbours 5 Mn at 2.32–3.22 Å, 4 Nb at 2.55–3.12 Å, 4 Ta at 2.62–3.11 Å
Nb ×1 at 0.1347 0.1481 0.0376; neighbours 8 Mn at 2.55–3.13 Å, 2 Nb at 2.79 Å, 5 Ta at 2.86–3.52 Å
Volume 59.0 Å³ per formula unit, formation energy 0.061 eV/atom

Nb2MnTc
Space group P4/mmm (No. 123), 4 atoms in the conventional cell
Cell: a = 4.408 Å, c = 3.122 Å
Mn ×1 at 0.0000 0.0000 0.0000; neighbours 8 Nb at 2.70 Å, 4 Tc at 3.12 Å, 2 Mn at 3.12 Å
Nb ×2 at 0.0000 0.5000 0.5000; neighbours 4 Tc at 2.70 Å, 4 Mn at 2.70 Å, 6 Nb at 3.12 Å
Tc ×1 at 0.5000 0.5000 0.0000; neighbours 8 Nb at 2.70 Å, 4 Mn at 3.12 Å, 2 Tc at 3.12 Å
Volume 60.7 Å³ per formula unit, formation energy -0.240 eV/atom